Crystal structures of K2MgLa2Ti3O10 (calculated, machine-learned potential, ±3 kcal/mol)

1) I-4m2, 220.1 Å³ per formula unit, relative energy 0.3 kcal/mol; a = 3.918 Å, c = 28.680 Å
   K: 9 O at 2.56–2.85 Å
   La: 12 O at 2.59–2.81 Å
   Mg: 4 O at 2.22 Å
   Ti: 6 O at 1.93–2.19 Å
   O: 1 to 2 Ti at 1.93–2.19 Å, 0 to 2 Mg at 2.22 Å, 0 to 5 K at 2.56–2.85 Å, 0 to 4 La at 2.59–2.81 Å
2) Imm2, 270.7 Å³ per formula unit, relative energy 0.0 kcal/mol; a = 3.894 Å, b = 33.996 Å, c = 4.090 Å
   K: 9 O at 2.68–3.40 Å
   La: 7 O at 2.37–3.33 Å
   Mg: 4 O at 1.95–2.05 Å
   Ti: 5 to 6 O at 1.74–2.11 Å
   O: 1 to 2 Ti at 1.74–2.11 Å, 0 to 5 K at 2.68–3.40 Å, 0 to 2 La at 2.37–3.33 Å, 0 to 2 Mg at 1.95–2.05 Å

---

Crystal structures of K2MgMn2H2P6O20 (±20 kJ/mol)

a) P1, 464.6 Å³ per formula unit, relative energy 47.1 kJ/mol; a = 7.208 Å, b = 7.379 Å, c = 10.020 Å, α = 71.4 °, β = 71.7 °, γ = 71.1 °
   K: 7 to 9 O at 2.70–3.47 Å
   Mg: 6 O at 2.02–2.22 Å
   Mn: 6 O at 2.08–2.36 Å
   P: 4 O at 1.47–1.69 Å
   H: 1 O at 0.99–1.01 Å
   O: 1 to 2 P at 1.47–1.69 Å, 0 to 1 H at 0.99–1.01 Å, 0 to 2 K at 2.70–3.47 Å, 0 to 1 Mn at 2.08–2.36 Å, 0 to 1 Mg at 2.02–2.22 Å
b) P1, 410.9 Å³ per formula unit, relative energy 64.2 kJ/mol; a = 6.691 Å, b = 7.112 Å, c = 9.421 Å, α = 73.6 °, β = 78.5 °, γ = 74.6 °
   K: 8 to 10 O at 2.56–3.54 Å
   Mg: 5 O at 1.99–2.11 Å
   Mn: 6 to 7 O at 2.06–2.39 Å
   P: 4 O at 1.48–1.65 Å
   H: 1 O at 1.01–1.05 Å
   O: 1 to 2 P at 1.48–1.65 Å, 0 to 1 Mn at 2.06–2.39 Å, 0 to 2 K at 2.56–3.54 Å, 0 to 1 Mg at 1.99–2.11 Å, 0 to 1 H at 1.01–1.05 Å
c) P1, 444.5 Å³ per formula unit, relative energy 53.7 kJ/mol; a = 7.155 Å, b = 7.300 Å, c = 9.241 Å, α = 76.6 °, β = 75.2 °, γ = 75.6 °
   K: 7 O at 2.77–3.26 Å
   Mg: 5 O at 1.95–2.43 Å
   Mn: 6 O at 2.10–2.30 Å
   P: 4 O at 1.47–1.68 Å
   H: 1 O at 0.99–1.02 Å
   O: 1 to 2 P at 1.47–1.68 Å, 0 to 1 Mg at 1.95–2.43 Å, 0 to 1 Mn at 2.10–2.30 Å, 0 to 2 K at 2.77–3.26 Å, 0 to 1 H at 0.99–1.02 Å
d) P1, 437.1 Å³ per formula unit, relative energy 0.0 kJ/mol; a = 7.284 Å, b = 7.594 Å, c = 9.598 Å, α = 70.2 °, β = 71.0 °, γ = 63.4 °
   K: 8 to 9 O at 2.57–3.52 Å
   Mg: 5 O at 1.92–2.09 Å
   Mn: 6 O at 2.05–2.36 Å
   P: 4 O at 1.48–1.64 Å
   H: 1 O at 0.99 Å
   O: 1 to 2 P at 1.48–1.64 Å, 0 to 1 H at 0.99 Å, 0 to 2 K at 2.57–3.52 Å, 0 to 1 Mg at 1.92–2.09 Å, 0 to 1 Mn at 2.05–2.36 Å